## Crystal structures (computed, ±0.7 kcal/mol per atom)

CrVO3
Space group P1 (No. 1), 20 atoms in the conventional cell
Cell: a = 5.033 Å, b = 5.171 Å, c = 8.379 Å, α = 90.05 °, β = 90.22 °, γ = 110.99 °
V ×1 at 0.8087 0.2966 0.5175; neighbours 6 O at 1.96–2.13 Å
V ×1 at 0.7997 0.7996 0.0192; neighbours 6 O at 1.96–2.16 Å
V ×1 at 0.2991 0.7998 0.8432; neighbours 6 O at 1.95–2.04 Å
V ×1 at 0.3008 0.8000 0.4797; neighbours 6 O at 1.95–2.19 Å
Cr ×1 at 0.3024 0.3032 0.3375; neighbours 6 O at 1.95–2.01 Å
Cr ×1 at 0.7957 0.7970 0.6636; neighbours 6 O at 1.95–2.01 Å
Cr ×1 at 0.8011 0.3010 0.1619; neighbours 6 O at 1.95–2.01 Å
Cr ×1 at 0.2990 0.2991 0.9830; neighbours 6 O at 1.97–2.06 Å
O ×1 at 0.0543 0.5187 0.3364; neighbours 2 V at 1.95–2.04 Å, 2 Cr at 1.95–2.00 Å
O ×1 at 0.0361 0.0143 0.8432; neighbours 2 Cr at 1.97–2.00 Å, 2 V at 1.97–2.01 Å
O ×1 at 0.5407 0.0050 0.6599; neighbours 1 Cr at 1.95 Å, 3 V at 1.98–2.02 Å
O ×1 at 0.5602 0.5826 0.8432; neighbours 2 Cr at 1.97–1.99 Å, 2 V at 1.97–2.01 Å
O ×1 at 0.0550 0.5424 0.9985; neighbours 2 V at 1.95–2.16 Å, 2 Cr at 1.98–2.05 Å
O ×1 at 0.0413 0.0589 0.5002; neighbours 2 V at 1.98–2.19 Å, 2 Cr at 2.00 Å
O ×1 at 0.5548 0.5472 0.4985; neighbours 2 Cr at 1.96 Å, 2 V at 2.13 Å
O ×1 at 0.5427 0.0549 0.0001; neighbours 2 V at 1.95–2.16 Å, 2 Cr at 1.99–2.06 Å
O ×1 at 0.5476 0.5121 0.1580; neighbours 3 Cr at 1.95–2.00 Å, 1 V at 1.96 Å
O ×1 at 0.5530 0.0893 0.3409; neighbours 2 Cr at 1.95–2.01 Å, 2 V at 1.96–2.00 Å
O ×1 at 0.0533 0.0882 0.1584; neighbours 3 Cr at 1.96–2.01 Å, 1 V at 1.96 Å
O ×1 at 0.0547 0.5903 0.6570; neighbours 1 Cr at 1.96 Å, 3 V at 1.96–2.04 Å
Volume 50.9 Å³ per formula unit, formation energy -270 kcal/mol

Cr2VO4
Space group I4_1/amd (No. 141), 28 atoms in the conventional cell, origin choice 2
Cell: a = 5.820 Å, c = 8.690 Å
V ×4 at 0.5000 0.7500 0.3750; neighbours 4 O at 2.00 Å
Cr ×8 at 0.2500 0.2500 0.2500; neighbours 6 O at 2.00 Å
O ×16 at 0.0000 0.0165 0.2701; neighbours 3 Cr at 2.00 Å, 1 V at 2.00 Å
Volume 73.6 Å³ per formula unit, formation energy -358 kcal/mol

CrVO4
Space group Imma (No. 74), 24 atoms in the conventional cell
Cell: a = 5.965 Å, b = 6.076 Å, c = 6.657 Å
V ×4 at 0.5000 0.7500 0.7987; neighbours 6 O at 1.68–2.34 Å
Cr ×4 at 0.2500 0.2500 0.7500; neighbours 6 O at 1.96–1.99 Å
O ×8 at 0.7249 0.7500 0.9514; neighbours 2 V at 1.68–2.34 Å, 1 Cr at 1.99 Å
O ×8 at 0.5000 0.0424 0.7301; neighbours 1 V at 1.83 Å, 2 Cr at 1.96 Å
Volume 60.3 Å³ per formula unit, formation energy -322 kcal/mol

Cr2VO6
Space group P2_1/c (No. 14), 36 atoms in the conventional cell
Cell: a = 4.366 Å, b = 4.806 Å, c = 16.753 Å, β = 104.42 °
V ×4 at 0.4026 0.2504 0.8886; neighbours 6 O at 1.76–2.09 Å
Cr ×4 at 0.0522 0.2523 0.5515; neighbours 6 O at 1.94–1.98 Å
Cr ×4 at 0.2708 0.7366 0.7800; neighbours 6 O at 1.78–2.01 Å
O ×4 at 0.8034 0.5912 0.5421; neighbours 1 V at 1.81 Å, 2 Cr at 1.94–1.98 Å
O ×4 at 0.7204 0.0931 0.4599; neighbours 1 V at 1.76 Å, 2 Cr at 1.97–1.98 Å
O ×4 at 0.9440 0.5810 0.7087; neighbours 2 Cr at 1.78–1.93 Å, 1 V at 2.09 Å
O ×4 at 0.5242 0.0896 0.2943; neighbours 2 Cr at 1.90 Å, 1 V at 1.95 Å
O ×4 at 0.1475 0.5697 0.8713; neighbours 1 V at 1.88 Å, 2 Cr at 1.92–1.94 Å
O ×4 at 0.4089 0.0732 0.1297; neighbours 1 V at 1.82 Å, 2 Cr at 1.96–2.01 Å
Volume 85.1 Å³ per formula unit, formation energy -458 kcal/mol

Cr2VO6
Space group P4_2/mnm (No. 136), 18 atoms in the conventional cell
Cell: a = 4.468 Å, c = 8.604 Å
V ×2 at 0.5000 0.5000 0.0000; neighbours 6 O at 1.86–1.91 Å
Cr ×4 at 0.5000 0.5000 0.3340; neighbours 6 O at 1.90–1.93 Å
O ×8 at 0.6958 0.3042 0.1613; neighbours 1 V at 1.86 Å, 2 Cr at 1.92 Å
O ×4 at 0.6976 0.3024 0.5000; neighbours 2 Cr at 1.90 Å, 1 V at 1.91 Å
Volume 85.9 Å³ per formula unit, formation energy -457 kcal/mol

CrVO3
Space group P1 (No. 1), 20 atoms in the conventional cell
Cell: a = 4.986 Å, b = 5.387 Å, c = 8.610 Å, α = 74.71 °, β = 89.97 °, γ = 62.45 °
V ×1 at 0.7703 0.4511 0.9246; neighbours 6 O at 1.94–2.05 Å, 1 V at 2.73 Å
V ×1 at 0.4720 0.0486 0.8249; neighbours 6 O at 1.95–2.06 Å, 1 V at 2.73 Å
V ×1 at 0.9768 0.0491 0.3259; neighbours 6 O at 1.96–2.05 Å, 1 Cr at 2.70 Å
V ×1 at 0.7263 0.5506 0.5754; neighbours 6 O at 1.97–2.06 Å, 1 Cr at 2.71 Å
Cr ×1 at 0.2732 0.4579 0.4236; neighbours 6 O at 1.96–2.02 Å, 1 V at 2.70 Å
Cr ×1 at 0.0214 0.9569 0.6746; neighbours 6 O at 1.95–2.03 Å, 1 V at 2.71 Å
Cr ×1 at 0.5231 0.9550 0.1737; neighbours 6 O at 1.96–2.03 Å
Cr ×1 at 0.2272 0.5427 0.0757; neighbours 6 O at 1.96–2.02 Å
O ×1 at 0.2245 0.2506 0.2780; neighbours 3 Cr at 1.97–2.03 Å, 1 V at 1.97 Å
O ×1 at 0.7267 0.2493 0.7774; neighbours 3 V at 1.94–2.04 Å, 1 Cr at 2.00 Å
O ×1 at 0.1843 0.2474 0.6235; neighbours 2 V at 1.95–2.06 Å, 2 Cr at 1.97–2.03 Å
O ×1 at 0.3133 0.7492 0.8748; neighbours 2 Cr at 1.95 Å, 2 V at 2.05 Å
O ×1 at 0.7776 0.7487 0.0278; neighbours 2 Cr at 1.96 Å, 2 V at 2.04 Å
O ×1 at 0.2779 0.7475 0.5298; neighbours 2 V at 1.97–2.05 Å, 2 Cr at 1.97–2.01 Å
O ×1 at 0.7209 0.2489 0.4729; neighbours 2 V at 1.96–2.05 Å, 2 Cr at 1.96–2.03 Å
O ×1 at 0.2254 0.2473 0.9744; neighbours 2 V at 1.96–2.00 Å, 2 Cr at 2.01 Å
O ×1 at 0.6771 0.2505 0.1242; neighbours 2 V at 1.95–1.98 Å, 2 Cr at 2.02 Å
O ×1 at 0.8217 0.7492 0.3730; neighbours 2 Cr at 1.97–2.02 Å, 2 V at 1.97–2.04 Å
O ×1 at 0.2803 0.7477 0.2225; neighbours 3 Cr at 1.97–2.02 Å, 1 V at 2.05 Å
O ×1 at 0.7803 0.7518 0.7234; neighbours 1 Cr at 1.96 Å, 3 V at 1.97–2.05 Å
Volume 48.9 Å³ per formula unit, formation energy -282 kcal/mol